# Crystal structures (calculated, machine-learned potential, ±5 kJ/mol per atom)

Li3CoN2
Space group Ia-3 (No. 206), 96 atoms in the conventional cell
Cell: a = 9.445 Å
Li ×48 at 0.3641 0.1232 0.6053; neighbours 4 N at 2.03–2.15 Å
Co ×16 at 0.3663 0.8663 0.6337; neighbours 4 N at 1.90–1.96 Å
N ×8 at 0.7500 0.2500 0.2500; neighbours 2 Co at 1.90 Å, 6 Li at 2.11 Å
N ×24 at 0.5000 0.7500 0.5260; neighbours 2 Co at 1.96 Å, 6 Li at 2.03–2.15 Å
Volume 52.7 Å³ per formula unit, formation energy −179 kJ/mol
Same arrangement of atoms: Li3TiN2, Li3VN2, Li3AlN2, Li3RhN2

Li2CoN2
Space group P-3m1 (No. 164), 5 atoms in the conventional cell
Cell: a = 2.989 Å, c = 5.128 Å
Li ×2 at 0.6667 0.3333 0.3522; neighbours 4 N at 1.90–2.30 Å
Co ×1 at 0.0000 0.0000 0.0000; neighbours 6 N at 2.00 Å
N ×2 at 0.6667 0.3333 0.8015; neighbours 4 Li at 1.90–2.30 Å, 3 Co at 2.00 Å
Volume 39.7 Å³ per formula unit, formation energy −43 kJ/mol
Same arrangement of atoms: Li2MnN2

LiCoN
Space group Pnma (No. 62), 12 atoms in the conventional cell
Cell: a = 9.917 Å, b = 2.835 Å, c = 4.259 Å
Li ×4 at 0.5496 0.7500 0.2057; neighbours 3 N at 2.01 Å
Co ×4 at 0.7168 0.7500 0.7372; neighbours 3 N at 1.83–1.86 Å
N ×4 at 0.8578 0.7500 0.4476; neighbours 3 Co at 1.83–1.86 Å, 3 Li at 2.01 Å
Volume 29.9 Å³ per formula unit, formation energy −63 kJ/mol

LiSr2CoN2
Space group P4_2/mnm (No. 136), 12 atoms in the conventional cell
Cell: a = 5.396 Å, c = 7.284 Å
Sr ×4 at 0.0000 0.5000 0.7500; neighbours 4 N at 2.64 Å
Li ×2 at 0.0000 0.0000 0.5000; neighbours 2 N at 2.00 Å
Co ×2 at 0.5000 0.5000 0.5000; neighbours 2 N at 1.81 Å
N ×4 at 0.7376 0.7376 0.5000; neighbours 1 Co at 1.81 Å, 1 Li at 2.00 Å, 4 Sr at 2.64 Å
Volume 106.0 Å³ per formula unit, formation energy −339 kJ/mol

Na2Li2CoO4
Space group P1 (No. 1), 36 atoms in the conventional cell
Cell: a = 6.534 Å, b = 7.893 Å, c = 8.261 Å, α = 92.00 °, β = 90.83 °, γ = 90.37 °
Na ×1 at 0.7484 0.5201 0.0202; neighbours 6 O at 2.32–2.66 Å
Na ×1 at 0.2621 0.5277 0.0187; neighbours 6 O at 2.24–2.63 Å
Na ×1 at 0.5861 0.2451 0.2827; neighbours 6 O at 2.42–2.94 Å
Na ×1 at 0.7619 0.9194 0.1490; neighbours 4 O at 2.18–2.51 Å
Na ×1 at 0.2319 0.9818 0.4867; neighbours 6 O at 2.33–2.82 Å
Na ×1 at 0.7755 0.9818 0.5202; neighbours 6 O at 2.32–2.71 Å
Na ×1 at 0.0092 0.2601 0.7805; neighbours 6 O at 2.23–2.77 Å
Na ×1 at 0.5050 0.7610 0.7325; neighbours 6 O at 2.21–2.60 Å
Li ×1 at 0.2773 0.4611 0.3546; neighbours 4 O at 1.91–1.97 Å
Li ×1 at 0.9945 0.2811 0.4376; neighbours 4 O at 1.88–2.01 Å
Li ×1 at 0.9789 0.6266 0.4081; neighbours 3 O at 1.89–2.03 Å
Li ×1 at 0.7595 0.5125 0.6559; neighbours 4 O at 1.89–2.12 Å
Li ×1 at 0.2456 0.5178 0.6611; neighbours 4 O at 1.93–2.07 Å
Li ×1 at 0.7544 0.0200 0.8548; neighbours 4 O at 1.91–1.98 Å
Li ×1 at 0.2568 0.0145 0.8755; neighbours 4 O at 1.86–2.00 Å
Li ×1 at 0.5028 0.2424 0.9412; neighbours 4 O at 1.90–2.05 Å
Co ×1 at 0.0130 0.2278 0.1429; neighbours 4 O at 1.79–1.84 Å
Co ×1 at 0.5076 0.7074 0.3760; neighbours 4 O at 1.78–1.85 Å
Co ×1 at 0.5023 0.2677 0.6442; neighbours 4 O at 1.79–1.81 Å
Co ×1 at 0.0056 0.7683 0.8263; neighbours 4 O at 1.72–1.80 Å
O ×1 at 0.7749 0.2039 0.0229; neighbours 1 Co at 1.84 Å, 2 Li at 1.92–1.98 Å, 4 Na at 2.50–2.59 Å
O ×1 at 0.2315 0.2165 0.0155; neighbours 1 Co at 1.79 Å, 2 Li at 1.90–1.95 Å, 2 Na at 2.44–2.46 Å
O ×1 at 0.0157 0.4348 0.2495; neighbours 1 Co at 1.83 Å, 3 Li at 1.91–2.01 Å, 2 Na at 2.63–2.66 Å
O ×1 at 0.5030 0.5372 0.2258; neighbours 1 Co at 1.80 Å, 1 Li at 1.94 Å, 3 Na at 2.31–2.43 Å
O ×1 at 0.9878 0.0799 0.3005; neighbours 1 Co at 1.79 Å, 1 Li at 1.92 Å, 4 Na at 2.27–2.94 Å
O ×1 at 0.5147 0.9243 0.3256; neighbours 1 Co at 1.78 Å, 4 Na at 2.19–2.61 Å
O ×1 at 0.7307 0.6896 0.5088; neighbours 1 Co at 1.82 Å, 2 Li at 1.89 Å, 2 Na at 2.32–2.43 Å
O ×1 at 0.2691 0.6733 0.4877; neighbours 1 Co at 1.85 Å, 3 Li at 1.93–2.03 Å, 2 Na at 2.45–2.60 Å
O ×1 at 0.7446 0.2837 0.5476; neighbours 1 Co at 1.79 Å, 2 Li at 1.88–1.99 Å, 3 Na at 2.40–2.58 Å
O ×1 at 0.2726 0.2956 0.5245; neighbours 1 Co at 1.80 Å, 3 Li at 1.95–2.06 Å, 3 Na at 2.50–2.90 Å
O ×1 at 0.4984 0.0713 0.7486; neighbours 1 Co at 1.80 Å, 3 Li at 1.93–2.05 Å, 3 Na at 2.45–2.82 Å
O ×1 at 0.0067 0.9738 0.7376; neighbours 1 Co at 1.80 Å, 2 Li at 1.95–2.00 Å, 3 Na at 2.28–2.56 Å
O ×1 at 0.5012 0.4429 0.7916; neighbours 1 Co at 1.81 Å, 3 Li at 2.04–2.12 Å, 3 Na at 2.52–2.57 Å
O ×1 at 0.0021 0.5424 0.7881; neighbours 1 Co at 1.80 Å, 2 Li at 1.92 Å, 3 Na at 2.23–2.56 Å
O ×1 at 0.7614 0.7875 0.9124; neighbours 1 Co at 1.76 Å, 1 Li at 1.91 Å, 3 Na at 2.18–2.32 Å
O ×1 at 0.2511 0.7814 0.9049; neighbours 1 Co at 1.72 Å, 1 Li at 1.86 Å, 2 Na at 2.21–2.24 Å
Volume 106.4 Å³ per formula unit, formation energy −1385 kJ/mol

Li4Co3NbO8
Space group C2/m (No. 12), 32 atoms in the conventional cell
Cell: a = 10.229 Å, b = 5.935 Å, c = 5.917 Å, β = 125.35 °
Li ×2 at 0.0000 0.5000 0.5000; neighbours 6 O at 2.18 Å
Li ×4 at 0.2500 0.7500 0.0000; neighbours 6 O at 2.06–2.18 Å
Li ×2 at 0.0000 0.0000 0.5000; neighbours 6 O at 2.09–2.26 Å
Nb ×2 at 0.5000 0.5000 0.0000; neighbours 6 O at 1.99 Å
Co ×4 at 0.2500 0.2500 0.5000; neighbours 6 O at 2.03–2.11 Å
Co ×2 at 0.5000 0.0000 0.0000; neighbours 6 O at 1.92–2.10 Å
O ×4 at 0.2297 0.5000 0.2470; neighbours 3 Co at 1.92–2.03 Å, 3 Li at 2.18–2.26 Å
O ×8 at 0.0030 0.2378 0.7645; neighbours 1 Nb at 2.00 Å, 3 Li at 2.06–2.19 Å, 2 Co at 2.10 Å
O ×4 at 0.2382 0.0000 0.2372; neighbours 1 Nb at 1.99 Å, 3 Li at 2.09–2.18 Å, 2 Co at 2.10 Å
Volume 146.5 Å³ per formula unit, formation energy −3087 kJ/mol